Crystal structure (calculated, machine-learned potential, ±0.05 eV per atom)

Mg14WCu
Space group Pm (No. 6), 16 atoms in the conventional cell
Cell: a = 6.146 Å, b = 9.877 Å, c = 6.242 Å, β = 119.11 °
Mg ×1 at 0.1668 0.5000 0.3401; neighbours 12 Mg at 3.06–3.23 Å
Mg ×1 at 0.6669 0.5000 0.8403; neighbours 12 Mg at 3.04–3.24 Å
Mg ×1 at 0.6669 0.0000 0.3541; neighbours 8 Mg at 2.97–3.17 Å, 2 W at 3.06–3.19 Å, 2 Cu at 3.08–3.10 Å
Mg ×1 at 0.6668 0.5000 0.3374; neighbours 12 Mg at 3.06–3.19 Å
Mg ×1 at 0.1725 0.0000 0.8390; neighbours 8 Mg at 2.91–3.17 Å, 2 Cu at 2.94–3.31 Å, 2 W at 2.99–3.16 Å
Mg ×1 at 0.1689 0.5000 0.8344; neighbours 12 Mg at 3.04–3.32 Å
Mg ×2 at 0.8318 0.2341 0.1618; neighbours 1 Cu at 2.83 Å, 1 W at 2.85 Å, 10 Mg at 3.00–3.20 Å
Mg ×2 at 0.3434 0.2235 0.6552; neighbours 10 Mg at 2.91–3.32 Å, 1 W at 2.91 Å, 1 Cu at 2.98 Å
Mg ×2 at 0.3250 0.2430 0.1623; neighbours 1 Cu at 2.95 Å, 11 Mg at 2.98–3.23 Å
Mg ×2 at 0.8310 0.2434 0.6740; neighbours 11 Mg at 2.95–3.21 Å, 1 W at 2.95 Å
Cu ×1 at 0.1340 0.0000 0.2911; neighbours 2 W at 2.74–3.54 Å, 10 Mg at 2.83–3.31 Å
W ×1 at 0.6949 0.0000 0.8573; neighbours 2 Cu at 2.74–3.54 Å, 10 Mg at 2.85–3.19 Å
Volume 331.0 Å³ per formula unit, formation energy 2.77 eV per formula unit